## Relaxed crystal structures (computed, ±0.07 eV/atom)

### UNi2Si3
Space group I4/mmm (No. 139), 24 atoms in the conventional cell
Cell: a = 3.909 Å, c = 23.483 Å
U ×4 at 0.5000 0.5000 0.3498
Si ×8 at 0.0000 0.5000 0.4501
Si ×4 at 0.5000 0.5000 0.1964
Ni ×4 at 0.0000 0.5000 0.2500
Ni ×4 at 0.5000 0.5000 0.0984
Volume 89.7 Å³ per formula unit, formation energy -0.597 eV/atom

### U2NiSi3
Space group Pmm2 (No. 25), 6 atoms in the conventional cell
Cell: a = 3.914 Å, b = 4.000 Å, c = 6.827 Å
U ×1 at 0.0000 0.5000 0.9991
U ×1 at 0.0000 0.0000 0.5025
Si ×1 at 0.5000 0.0000 0.8356
Si ×1 at 0.5000 0.0000 0.1768
Si ×1 at 0.5000 0.5000 0.6567
Ni ×1 at 0.5000 0.5000 0.3293
Volume 106.9 Å³ per formula unit, formation energy -0.587 eV/atom

### U3Ni4Si4
Space group Immm (No. 71), 22 atoms in the conventional cell
Cell: a = 3.868 Å, b = 3.967 Å, c = 23.234 Å
U ×2 at 0.0000 0.0000 0.0000
U ×4 at 0.0000 0.5000 0.8515
Si ×4 at 0.5000 0.5000 0.9493
Si ×4 at 0.0000 0.5000 0.6961
Ni ×4 at 0.0000 0.0000 0.7500
Ni ×4 at 0.5000 0.0000 0.9025
Volume 178.2 Å³ per formula unit, formation energy -0.648 eV/atom

* * *

## Relaxed crystal structures (±0.05 eV/atom)

V3Ni2Si
Space group Fd-3m (No. 227), 96 atoms in the conventional cell, origin choice 2
Cell: a = 10.635 Å
V ×48 at 0.8750 0.3750 0.1773
Si ×16 at 0.0000 0.2500 0.7500
Ni ×32 at 0.7894 0.4606 0.9606
Volume 75.2 Å³ per formula unit, formation energy −0.296 eV/atom

VNiSi
Space group Amm2 (No. 38), 24 atoms in the conventional cell
Cell: a = 7.336 Å, b = 4.766 Å, c = 8.153 Å
V ×4 at 0.6870 0.0000 0.3323
V ×4 at 0.8221 0.0000 0.6631
Si ×2 at 0.5000 0.0000 0.8359
Si ×4 at 0.0000 0.2426 0.4124
Si ×2 at 0.0000 0.0000 0.1697
Ni ×4 at 0.7611 0.0000 0.9963
Ni ×4 at 0.5000 0.7553 0.5931
Volume 35.6 Å³ per formula unit, formation energy −0.402 eV/atom

WNiSi
Space group Amm2 (No. 38), 24 atoms in the conventional cell
Cell: a = 7.558 Å, b = 4.823 Å, c = 8.079 Å
Si ×4 at 0.5000 0.7573 0.5974
Si ×4 at 0.2305 0.0000 0.9905
Ni ×2 at 0.0000 0.0000 0.1648
Ni ×4 at 0.0000 0.2416 0.4086
Ni ×2 at 0.5000 0.0000 0.8528
W ×4 at 0.6858 0.0000 0.3348
W ×4 at 0.8091 0.0000 0.6599
Volume 36.8 Å³ per formula unit, formation energy −0.233 eV/atom

W2Ni3Si
Space group P6_3/mmc (No. 194), 12 atoms in the conventional cell
Cell: a = 4.721 Å, c = 7.501 Å
Si ×2 at 0.0000 0.0000 0.5000
Ni ×6 at 0.1692 0.3385 0.2500
W ×4 at 0.6667 0.3333 0.4358
Volume 72.4 Å³ per formula unit, formation energy −0.290 eV/atom

YNiSi3
Space group Cmmm (No. 65), 20 atoms in the conventional cell
Cell: a = 3.910 Å, b = 20.907 Å, c = 3.941 Å
Y ×4 at 0.5000 0.3314 0.0000
Si ×4 at 0.5000 0.4440 0.5000
Si ×4 at 0.5000 0.2176 0.5000
Si ×4 at 0.0000 0.4440 0.0000
Ni ×4 at 0.5000 0.1100 0.5000
Volume 80.5 Å³ per formula unit, formation energy −0.707 eV/atom

Y3Ni6Si2
Space group Im-3m (No. 229), 44 atoms in the conventional cell
Cell: a = 8.749 Å
Y ×12 at 0.2862 0.0000 0.0000
Si ×8 at 0.2500 0.2500 0.2500
Ni ×24 at 0.0000 0.3303 0.3303
Volume 167.4 Å³ per formula unit, formation energy −0.656 eV/atom

YNi4Si
Space group Cmmm (No. 65), 12 atoms in the conventional cell
Cell: a = 5.043 Å, b = 8.162 Å, c = 3.932 Å
Y ×2 at 0.5000 0.0000 0.5000
Si ×2 at 0.0000 0.0000 0.0000
Ni ×4 at 0.0000 0.1584 0.5000
Ni ×4 at 0.2500 0.2500 0.0000
Volume 80.9 Å³ per formula unit, formation energy −0.597 eV/atom

YNi2Si2
Space group I4/mmm (No. 139), 10 atoms in the conventional cell
Cell: a = 3.942 Å, c = 9.536 Å
Y ×2 at 0.0000 0.0000 0.0000
Si ×4 at 0.0000 0.0000 0.6263
Ni ×4 at 0.0000 0.5000 0.7500
Volume 74.1 Å³ per formula unit, formation energy −0.868 eV/atom